Relaxed crystal structures (computed, from a machine-learned potential, ±0.03 eV per atom)

Fe3OF5
Space group Cm (No. 8), 36 atoms in the conventional cell
Cell: a = 9.130 Å, b = 6.729 Å, c = 7.224 Å, β = 109.97 °
Fe ×2 at 0.3247 0.0000 0.8486
Fe ×2 at 0.6601 0.0000 0.6544
Fe ×2 at 0.3483 0.0000 0.3188
Fe ×2 at 0.6625 0.0000 0.1751
Fe ×2 at 0.0024 0.0000 0.4990
Fe ×2 at 0.0091 0.0000 0.9989
O ×2 at 0.2422 0.0000 0.0447
O ×2 at 0.5600 0.0000 0.3684
F ×4 at 0.6723 0.3084 0.6820
F ×4 at 0.3355 0.2985 0.3350
F ×2 at 0.1144 0.0000 0.3092
F ×2 at 0.7632 0.0000 0.9614
F ×2 at 0.4148 0.0000 0.6284
F ×2 at 0.8987 0.0000 0.6976
F ×4 at 0.4919 0.1970 0.9809
Volume 104.3 Å³ per formula unit, formation energy -20.84 eV per formula unit

---

Fe3O2F4
Space group Cmmm (No. 65), 36 atoms in the conventional cell
Cell: a = 6.489 Å, b = 19.943 Å, c = 3.064 Å
Fe ×4 at 0.5000 0.3246 0.0000
Fe ×4 at 0.0000 0.3286 0.5000
Fe ×2 at 0.5000 0.5000 0.5000
Fe ×2 at 0.5000 0.0000 0.0000
O ×4 at 0.0000 0.2314 0.5000
O ×4 at 0.7035 0.5000 0.0000
F ×8 at 0.7956 0.3394 0.0000
F ×4 at 0.0000 0.1041 0.5000
F ×4 at 0.5000 0.0671 0.5000
Volume 99.1 Å³ per formula unit, formation energy -19.51 eV per formula unit

---

Fe10O9F11
Space group C2 (No. 5), 60 atoms in the conventional cell
Cell: a = 6.456 Å, b = 6.647 Å, c = 15.172 Å, β = 90.31 °
Fe ×2 at 0.5000 0.5010 0.5000
Fe ×4 at 0.9646 0.0108 0.7081
Fe ×4 at 0.0312 0.0230 0.9022
Fe ×4 at 0.5127 0.0048 0.5933
Fe ×2 at 0.5000 0.9808 0.0000
Fe ×4 at 0.4933 0.9762 0.7988
O ×4 at 0.4975 0.6925 0.8009
O ×2 at 0.5000 0.6961 0.0000
O ×4 at 0.2985 0.0039 0.5021
O ×4 at 0.3180 0.0015 0.8997
O ×4 at 0.3213 0.0009 0.3004
F ×4 at 0.4926 0.6987 0.6047
F ×4 at 0.2843 0.9973 0.6983
F ×4 at 0.2900 0.9935 0.1007
F ×4 at 0.4919 0.3082 0.6063
F ×2 at 0.5000 0.3023 0.0000
F ×4 at 0.4987 0.2986 0.8012
Volume 325.5 Å³ per formula unit, formation energy -63.48 eV per formula unit

---

Fe3O4F2
Space group P1 (No. 1), 18 atoms in the conventional cell
Cell: a = 4.550 Å, b = 5.486 Å, c = 7.493 Å, α = 84.91 °, β = 88.95 °, γ = 88.04 °
Fe ×1 at 0.5053 0.8297 0.6599
Fe ×1 at 0.4848 0.5140 0.9973
Fe ×1 at 0.5053 0.1852 0.3557
Fe ×1 at 0.0073 0.3388 0.6738
Fe ×1 at 0.9672 0.6393 0.3176
Fe ×1 at 0.0250 0.9930 0.9967
O ×1 at 0.8108 0.3606 0.4444
O ×1 at 0.8004 0.7110 0.0938
O ×1 at 0.7000 0.5538 0.7587
O ×1 at 0.6983 0.8641 0.4465
O ×1 at 0.2964 0.1138 0.5770
O ×1 at 0.3058 0.4614 0.2313
O ×1 at 0.2995 0.8014 0.8778
O ×1 at 0.1921 0.2986 0.8987
F ×1 at 0.7835 0.0502 0.7768
F ×1 at 0.7056 0.1983 0.1051
F ×1 at 0.2068 0.9622 0.2348
F ×1 at 0.2057 0.6245 0.5539
Volume 93.1 Å³ per formula unit, formation energy -16.00 eV per formula unit

---

Fe6O11F
Space group P1 (No. 1), 18 atoms in the conventional cell
Cell: a = 4.595 Å, b = 5.382 Å, c = 7.305 Å, α = 82.51 °, β = 88.85 °, γ = 88.84 °
Fe ×1 at 0.5207 0.8444 0.6747
Fe ×1 at 0.4894 0.4902 0.9974
Fe ×1 at 0.5065 0.1734 0.3363
Fe ×1 at 0.9931 0.3233 0.6679
Fe ×1 at 0.9848 0.6682 0.3201
Fe ×1 at 0.0039 0.0000 0.0017
O ×1 at 0.8137 0.3879 0.4275
O ×1 at 0.8117 0.0290 0.7816
O ×1 at 0.8073 0.7083 0.1001
O ×1 at 0.6861 0.2055 0.1055
O ×1 at 0.6849 0.5361 0.7693
O ×1 at 0.6959 0.8805 0.4392
O ×1 at 0.3186 0.1318 0.5647
O ×1 at 0.3109 0.4600 0.2299
O ×1 at 0.3065 0.7846 0.8955
O ×1 at 0.1815 0.9543 0.2261
O ×1 at 0.1898 0.2826 0.9052
F ×1 at 0.1947 0.6399 0.5572
Volume 179.0 Å³ per formula unit, formation energy -25.04 eV per formula unit

---

Fe4O3F5
Space group P1 (No. 1), 24 atoms in the conventional cell
Cell: a = 4.675 Å, b = 6.064 Å, c = 9.342 Å, α = 90.01 °, β = 91.48 °, γ = 90.16 °
Fe ×1 at 0.0072 0.0006 0.0050
Fe ×1 at 0.9625 0.5001 0.9842
Fe ×1 at 0.0126 0.9994 0.5050
Fe ×1 at 0.9833 0.4993 0.4893
Fe ×1 at 0.4518 0.7514 0.7665
Fe ×1 at 0.4953 0.2487 0.7443
Fe ×1 at 0.5314 0.7508 0.2681
Fe ×1 at 0.5682 0.2482 0.2462
O ×1 at 0.8173 0.2479 0.0894
O ×1 at 0.6732 0.4989 0.8381
O ×1 at 0.7201 0.9978 0.3507
O ×1 at 0.6943 0.5001 0.3453
O ×1 at 0.3017 0.0017 0.6547
O ×1 at 0.1754 0.7523 0.9097
F ×1 at 0.7985 0.7607 0.6039
F ×1 at 0.8045 0.2410 0.6033
F ×1 at 0.7857 0.7517 0.0985
F ×1 at 0.6929 0.0014 0.8527
F ×1 at 0.2881 0.4997 0.6429
F ×1 at 0.3147 0.9975 0.1560
F ×1 at 0.3005 0.5040 0.1515
F ×1 at 0.2146 0.2381 0.3985
F ×1 at 0.1982 0.2501 0.8965
F ×1 at 0.2081 0.7586 0.3996
Volume 132.4 Å³ per formula unit, formation energy -25.75 eV per formula unit